# Crystal structures (computed, from a machine-learned potential, ±1.2 kcal/mol per atom)

### Na4Al3BSi3O12F4
Space group P1 (No. 1), 54 atoms in the conventional cell
Cell: a = 9.068 Å, b = 9.069 Å, c = 9.100 Å, α = 89.89 °, β = 89.59 °, γ = 89.12 °
Na ×1 at 0.2488 0.7320 0.7383; neighbours 5 O at 2.32–2.78 Å, 1 F at 2.58 Å
Na ×1 at 0.7269 0.7187 0.2762; neighbours 2 F at 2.25–2.41 Å, 4 O at 2.35–2.91 Å
Na ×1 at 0.3010 0.7132 0.2625; neighbours 1 F at 2.22 Å, 6 O at 2.34–2.93 Å
Na ×1 at 0.7261 0.6991 0.6896; neighbours 2 F at 2.30–2.35 Å, 5 O at 2.33–3.01 Å
Na ×1 at 0.6999 0.2943 0.2970; neighbours 2 F at 2.30–2.32 Å, 5 O at 2.45–2.84 Å
Na ×1 at 0.3056 0.3004 0.7059; neighbours 5 O at 2.34–2.79 Å, 1 F at 2.39 Å
Na ×1 at 0.2576 0.2318 0.2114; neighbours 5 O at 2.26–2.83 Å, 1 F at 2.41 Å
Na ×1 at 0.7582 0.2434 0.7411; neighbours 2 F at 2.21–2.46 Å, 5 O at 2.32–2.97 Å
Al ×1 at 0.5186 0.9958 0.2268; neighbours 4 O at 1.73 Å
Al ×1 at 0.5059 0.9969 0.7246; neighbours 4 O at 1.72–1.74 Å
Al ×1 at 0.0239 0.7513 0.4891; neighbours 4 O at 1.73 Å
Al ×1 at 0.2606 0.4968 0.9868; neighbours 4 O at 1.72–1.74 Å
Al ×1 at 0.7367 0.5065 0.0281; neighbours 4 O at 1.76–2.01 Å, 1 F at 1.80 Å
Al ×1 at 0.0073 0.2513 0.4801; neighbours 4 O at 1.74 Å
Si ×1 at 0.7644 0.9947 0.4846; neighbours 4 O at 1.62 Å
Si ×1 at 0.2640 0.0054 0.4737; neighbours 4 O at 1.61 Å
Si ×1 at 0.5043 0.7473 0.9734; neighbours 4 O at 1.62 Å
Si ×1 at 0.0053 0.4937 0.7268; neighbours 4 O at 1.63–1.70 Å, 1 F at 1.87 Å
Si ×1 at 0.0168 0.5039 0.2381; neighbours 4 O at 1.61–1.63 Å
Si ×1 at 0.5239 0.2467 0.9791; neighbours 4 O at 1.61 Å
B ×1 at 0.9445 0.0956 0.0274; neighbours 2 F at 1.31 Å
B ×1 at 0.4880 0.5129 0.5029; neighbours 4 F at 1.38–1.40 Å
O ×1 at 0.6652 0.9530 0.6264; neighbours 1 Si at 1.62 Å, 1 Al at 1.73 Å, 2 Na at 2.43–2.97 Å
O ×1 at 0.3598 0.9613 0.3285; neighbours 1 Si at 1.62 Å, 1 Al at 1.74 Å, 2 Na at 2.40–2.82 Å
O ×1 at 0.8642 0.8500 0.4483; neighbours 1 Si at 1.62 Å, 1 Al at 1.73 Å, 2 Na at 2.35–2.88 Å
O ×1 at 0.1762 0.8596 0.5224; neighbours 1 Si at 1.61 Å, 1 Al at 1.74 Å, 2 Na at 2.37–2.93 Å
O ×1 at 0.5500 0.8421 0.1173; neighbours 1 Si at 1.63 Å, 1 Al at 1.73 Å, 2 Na at 2.43–2.87 Å
O ×1 at 0.4598 0.8450 0.8301; neighbours 1 Si at 1.63 Å, 1 Al at 1.73 Å, 2 Na at 2.34–3.01 Å
O ×1 at 0.3548 0.6601 0.0160; neighbours 1 Si at 1.62 Å, 1 Al at 1.74 Å, 2 Na at 2.34–2.78 Å
O ×1 at 0.6443 0.6442 0.9270; neighbours 1 Si at 1.62 Å, 1 Al at 1.76 Å, 1 Na at 2.33 Å
O ×1 at 0.0667 0.6383 0.3421; neighbours 1 Si at 1.62 Å, 1 Al at 1.73 Å, 1 Na at 2.35 Å
O ×1 at 0.9994 0.6573 0.6529; neighbours 1 Si at 1.63 Å, 1 Al at 1.73 Å, 2 Na at 2.50–2.52 Å
O ×1 at 0.8860 0.5644 0.1350; neighbours 1 Si at 1.61 Å, 1 Al at 1.76 Å, 1 Na at 2.37 Å
O ×1 at 0.1529 0.5153 0.8328; neighbours 1 Si at 1.67 Å, 1 Al at 1.72 Å, 2 Na at 2.32–2.64 Å
O ×1 at 0.1615 0.4530 0.1446; neighbours 1 Si at 1.62 Å, 1 Al at 1.74 Å, 2 Na at 2.26–2.90 Å
O ×1 at 0.8957 0.4671 0.8773; neighbours 1 Si at 1.70 Å, 1 Al at 2.01 Å, 1 Na at 2.71 Å
O ×1 at 0.9583 0.3625 0.3307; neighbours 1 Si at 1.63 Å, 1 Al at 1.75 Å, 1 Na at 2.45 Å
O ×1 at 0.0626 0.3491 0.6345; neighbours 1 Si at 1.63 Å, 1 Al at 1.74 Å, 1 Na at 2.34 Å
O ×1 at 0.6822 0.3248 0.9917; neighbours 1 Si at 1.62 Å, 1 Al at 1.76 Å, 2 Na at 2.49–2.80 Å
O ×1 at 0.3822 0.3520 0.9524; neighbours 1 Si at 1.61 Å, 1 Al at 1.73 Å, 2 Na at 2.40–2.83 Å
O ×1 at 0.4896 0.1576 0.1296; neighbours 1 Si at 1.62 Å, 1 Al at 1.73 Å, 2 Na at 2.32–2.76 Å
O ×1 at 0.5407 0.1470 0.8336; neighbours 1 Si at 1.61 Å, 1 Al at 1.72 Å, 2 Na at 2.32–2.79 Å
O ×1 at 0.8556 0.1418 0.5219; neighbours 1 Si at 1.62 Å, 1 Al at 1.75 Å, 2 Na at 2.36–2.84 Å
O ×1 at 0.1589 0.1428 0.4265; neighbours 1 Si at 1.62 Å, 1 Al at 1.75 Å, 1 Na at 2.30 Å
O ×1 at 0.6671 0.0283 0.3399; neighbours 1 Si at 1.62 Å, 1 Al at 1.73 Å, 2 Na at 2.46–2.91 Å
O ×1 at 0.3628 0.0555 0.6113; neighbours 1 Si at 1.61 Å, 1 Al at 1.74 Å, 1 Na at 2.43 Å
F ×1 at 0.4237 0.5265 0.6430; neighbours 1 B at 1.40 Å, 2 Na at 2.39–2.58 Å
F ×1 at 0.5577 0.3753 0.4925; neighbours 1 B at 1.39 Å, 1 Na at 2.30 Å
F ×1 at 0.6208 0.5139 0.1900; neighbours 1 Al at 1.80 Å, 2 Na at 2.25–2.32 Å
F ×1 at 0.5889 0.6275 0.4840; neighbours 1 B at 1.40 Å, 2 Na at 2.35–2.41 Å
F ×1 at 0.8162 0.4628 0.6539; neighbours 1 Si at 1.87 Å, 2 Na at 2.21–2.30 Å
F ×1 at 0.3782 0.5240 0.3985; neighbours 1 B at 1.38 Å, 1 Na at 2.22 Å
F ×1 at 0.9007 0.0688 0.8935; neighbours 1 B at 1.31 Å, 1 Na at 2.46 Å
F ×1 at 0.0860 0.1126 0.0507; neighbours 1 B at 1.31 Å, 1 Na at 2.41 Å
Volume 374.2 Å³ per formula unit, formation energy −1866 kcal/mol

### Al6B5O15F3
Space group P6_3/m (No. 176), 58 atoms in the conventional cell
Cell: a = 8.525 Å, c = 8.143 Å
Al ×12 at 0.3526 0.3372 0.9245; neighbours 1 F at 1.80 Å, 5 O at 1.86–1.92 Å
B ×4 at 0.3333 0.6667 0.9456; neighbours 3 O at 1.36 Å
B ×6 at 0.2335 0.2310 0.2500; neighbours 3 O at 1.37 Å
O ×12 at 0.8503 0.4394 0.0550; neighbours 1 B at 1.36 Å, 2 Al at 1.88 Å
O ×6 at 0.6972 0.8837 0.7500; neighbours 1 B at 1.37 Å, 2 Al at 1.92 Å
O ×12 at 0.2850 0.0885 0.6014; neighbours 1 B at 1.39 Å, 2 Al at 1.86–1.91 Å
F ×6 at 0.5000 0.6131 0.2500; neighbours 2 Al at 1.80 Å
Volume 256.3 Å³ per formula unit, formation energy −2184 kcal/mol

### Fe2AlB2
Space group Cmmm (No. 65), 10 atoms in the conventional cell
Cell: a = 2.906 Å, b = 10.961 Å, c = 2.877 Å
Al ×2 at 0.0000 0.5000 0.0000; neighbours 2 B at 2.26 Å, 8 Fe at 2.60 Å, 4 Al at 2.88–2.91 Å
Fe ×4 at 0.0000 0.1463 0.5000; neighbours 6 B at 2.15–2.16 Å, 4 Al at 2.60 Å, 7 Fe at 2.70–3.21 Å
B ×4 at 0.0000 0.2937 0.0000; neighbours 2 B at 1.74 Å, 6 Fe at 2.15–2.16 Å, 1 Al at 2.26 Å
Volume 45.8 Å³ per formula unit, formation energy −34 kcal/mol

# Crystal structures (±0.05 eV per atom)

### K2AlFeH2B2P4O18
Space group P1 (No. 1), 30 atoms in the conventional cell
Cell: a = 5.071 Å, b = 8.018 Å, c = 8.213 Å, α = 86.69 °, β = 80.51 °, γ = 86.59 °
K ×1; neighbours 10 O at 2.71–3.08 Å
K ×1; neighbours 10 O at 2.76–3.04 Å
Al ×1; neighbours 6 O at 1.86–1.96 Å
Fe ×1; neighbours 6 O at 1.94–2.07 Å
B ×1; neighbours 4 O at 1.45–1.48 Å
B ×1; neighbours 4 O at 1.44–1.48 Å
P ×1; neighbours 4 O at 1.51–1.56 Å
P ×1; neighbours 4 O at 1.50–1.56 Å
P ×1; neighbours 4 O at 1.51–1.55 Å
P ×1; neighbours 4 O at 1.51–1.56 Å
H ×1; neighbours 1 O at 0.96 Å
H ×1; neighbours 1 O at 0.97 Å
O ×1; neighbours 1 B at 1.45 Å, 1 P at 1.54 Å
O ×1; neighbours 1 B at 1.47 Å, 1 P at 1.56 Å
O ×1; neighbours 1 P at 1.53 Å, 1 Al at 1.88 Å, 2 K at 2.75–2.87 Å
O ×1; neighbours 1 P at 1.53 Å, 1 Fe at 1.96 Å, 2 K at 2.76–2.83 Å
O ×1; neighbours 1 P at 1.53 Å, 1 Fe at 1.97 Å, 1 K at 2.83 Å
O ×1; neighbours 1 P at 1.52 Å, 1 Al at 1.88 Å, 1 K at 3.01 Å
O ×1; neighbours 1 P at 1.52 Å, 1 Al at 1.93 Å, 2 K at 2.81–2.88 Å
O ×1; neighbours 1 P at 1.51 Å, 1 Fe at 2.06 Å, 2 K at 2.71–2.89 Å
O ×1; neighbours 1 P at 1.51 Å, 1 Al at 1.89 Å, 2 K at 2.91–2.95 Å
O ×1; neighbours 1 P at 1.51 Å, 1 Fe at 1.98 Å, 2 K at 2.85–2.89 Å
O ×1; neighbours 1 B at 1.45 Å, 1 P at 1.56 Å, 1 K at 2.97 Å
O ×1; neighbours 1 B at 1.44 Å, 1 P at 1.56 Å, 1 K at 3.04 Å
O ×1; neighbours 1 B at 1.48 Å, 1 P at 1.55 Å, 1 K at 2.76 Å
O ×1; neighbours 1 B at 1.48 Å, 1 P at 1.55 Å, 1 K at 2.76 Å
O ×1; neighbours 1 H at 0.96 Å, 1 B at 1.47 Å, 1 Al at 1.96 Å
O ×1; neighbours 1 H at 0.97 Å, 1 B at 1.47 Å, 1 Fe at 2.07 Å
O ×1; neighbours 1 P at 1.50 Å, 1 Al at 1.86 Å, 1 K at 3.08 Å
O ×1; neighbours 1 P at 1.51 Å, 1 Fe at 1.94 Å, 1 K at 3.00 Å
Volume 328.4 Å³ per formula unit, formation energy -75.60 eV per formula unit

### MgAl6FeB2Si2O18
Space group Pmc2_1 (No. 26), 60 atoms in the conventional cell
Cell: a = 5.740 Å, b = 10.321 Å, c = 10.986 Å
Mg ×2; neighbours 5 O at 1.94–2.18 Å
Al ×4; neighbours 6 O at 1.88–1.90 Å
Al ×4; neighbours 6 O at 1.86–1.97 Å
Al ×2; neighbours 5 O at 1.80–1.93 Å
Al ×2; neighbours 5 O at 1.79–1.92 Å
Fe ×2; neighbours 5 O at 2.00–2.19 Å
Si ×2; neighbours 4 O at 1.61–1.66 Å
Si ×2; neighbours 4 O at 1.61–1.66 Å
B ×2; neighbours 3 O at 1.34–1.37 Å
B ×2; neighbours 3 O at 1.34–1.37 Å
O ×2; neighbours 3 Al at 1.80–1.90 Å, 1 Mg at 2.18 Å
O ×2; neighbours 3 Al at 1.79–1.90 Å, 1 Fe at 2.19 Å
O ×4; neighbours 1 Si at 1.61 Å, 1 Al at 1.88 Å, 1 Mg at 1.94 Å
O ×4; neighbours 1 Si at 1.61 Å, 1 Al at 1.88 Å, 1 Fe at 2.00 Å
O ×2; neighbours 3 Al at 1.86–1.92 Å, 1 Fe at 2.09 Å
O ×2; neighbours 3 Al at 1.87–1.93 Å, 1 Mg at 2.04 Å
O ×2; neighbours 1 Si at 1.63 Å, 2 Al at 1.97 Å
O ×2; neighbours 1 Si at 1.62 Å, 2 Al at 1.97 Å
O ×4; neighbours 1 B at 1.37 Å, 2 Al at 1.85–1.88 Å
O ×4; neighbours 1 B at 1.37 Å, 2 Al at 1.85–1.89 Å
O ×2; neighbours 1 B at 1.34 Å, 2 Al at 1.90 Å
O ×2; neighbours 1 B at 1.34 Å, 2 Al at 1.90 Å
O ×2; neighbours 1 Si at 1.66 Å, 1 Al at 1.82 Å, 1 Mg at 2.02 Å
O ×2; neighbours 1 Si at 1.66 Å, 1 Al at 1.82 Å, 1 Fe at 2.02 Å
Volume 325.4 Å³ per formula unit, formation energy -95.27 eV per formula unit